Mixtures of solids and their lowest-energy products at 0 K (calculated)

CdF2 + IrF4: no products of lower energy found

PrN + Ce → Pr + CeN
Formation energies (kcal/mol): PrN -71; Ce 0; Pr 0; CeN -74.
ΔE = 1×(0) + 1×(-74) − 1×(-71) − 1×(0) = -3 ± 6 kcal/mol

* * *

Reactions of solids, 0 K

3 CdF2 + 2 AlI3 = 3 CdI2 + 2 AlF3   -925 ± 12 kJ/mol
6 AgCl + Ga2Te3 = 3 Ag2Te + 2 GaCl3   -181 ± 50 kJ/mol
2 Na2Te + ZrF4 = 4 NaF + ZrTe2   -41 ± 30 kJ/mol
MgTe + CdF2 = MgF2 + CdTe   -317 ± 14 kJ/mol
Sc2O3 + 2 GdN = 2 ScN + Gd2O3   -66 ± 30 kJ/mol
3 Na2Te + 2 YBr3 = 6 NaBr + Y2Te3   -310 ± 50 kJ/mol
2 LiCl + Cs2Se = Li2Se + 2 CsCl   -115 ± 20 kJ/mol
3 BeS + 2 LuBr3 = 3 BeBr2 + Lu2S3   119 ± 30 kJ/mol

* * *

Mixtures of solids and their lowest-energy products at 0 K

CdF2 + PdF2: no products of lower energy found

OsCl4 + DyCl3: no products of lower energy found

AlI3 + Ag: no products of lower energy found

* * *

3 CdF2 + 2 Sm -> 3 Cd + 2 SmF3   -13.16 ± 0.2 eV
P2O5 + Pm2O3: no products of lower energy found
B2S3 + 3 SrS -> Sr3B2S6   -0.24 ± 0.3 eV
7 TiTe2 + 14 Mn -> 10 MnTe + 2 TiMn2 + Ti5Te4   -3.66 ± 1.3 eV
4 GdBr3 + 4 Nd -> 2 Gd + Gd2Br3 + Nd4Br9   -1.84 ± 0.4 eV
MoCl6 + 2 Ho -> Mo + 2 HoCl3   -14.64 ± 0.18 eV
CrF3 + AuF3: no products of lower energy found
BeBr2 + W: no products of lower energy found
OsBr4 + Zr -> Os + ZrBr4   -6.60 ± 0.12 eV
SnBr2 + GdBr3: no products of lower energy found

* * *

2 CdF2 + Zr ⟶ 2 Cd + ZrF4
Formation energies (eV): CdF2 -7.3113; Zr 0.0000; Cd 0.0000; ZrF4 -19.8872.
ΔE = 2×(0.0000) + 1×(-19.8872) − 2×(-7.3113) − 1×(0.0000) ≈ -5.26 ± 0.14 eV

BBr3 + NdBr3: no products of lower energy found

CeF3 + Hf: no products of lower energy found

PbF2 + SbF5 ⟶ PbSbF7
Formation energies (eV): PbF2 -6.965; SbF5 -13.962; PbSbF7 -22.087.
ΔE = 1×(-22.087) − 1×(-6.965) − 1×(-13.962) ≈ -1.16 ± 0.07 eV

* * *

Reactions of solids, 0 K

3 CdF2 + 2 LuI3 → 3 CdI2 + 2 LuF3   -7.79 ± 0.12 eV
3 SrF2 + Y2S3 → 3 SrS + 2 YF3   -0.38 ± 0.3 eV
3 Na2Te + 2 GaCl3 → 6 NaCl + Ga2Te3   -6.90 ± 0.5 eV

* * *

Crystal structures of CdF2 (±7 meV/atom)

1) Pnma, 35.2 Å³ per formula unit, relative energy 34 meV/atom; a = 5.780 Å, b = 3.541 Å, c = 6.873 Å
   Cd (0.246, 0.750, 0.607): 7 F at 2.24–2.35 Å
   F (0.140, 0.750, 0.920): 4 Cd at 2.24–2.29 Å
   F (0.013, 0.750, 0.338): 3 Cd at 2.28–2.35 Å
2) Fm-3m, 38.2 Å³ per formula unit, relative energy 0 meV/atom; a = 5.345 Å
   Cd (0.500, 0.000, 0.500): 8 F at 2.31 Å
   F (0.250, 0.750, 0.250): 4 Cd at 2.31 Å

* * *

Relaxed crystal structures (±1.2 kcal/mol per atom)

### Cd3Fe2Ge3O12
Space group Ia-3d (No. 230), 160 atoms in the conventional cell
Cell: a = 12.220 Å
Cd ×24 at 0.6250 0.5000 0.7500; neighbours 8 O at 2.35–2.48 Å
Fe ×16 at 0.0000 0.0000 0.0000; neighbours 6 O at 2.01 Å
Ge ×24 at 0.3750 0.0000 0.2500; neighbours 4 O at 1.76 Å
O ×96 at 0.0977 0.1985 0.2829; neighbours 1 Ge at 1.76 Å, 1 Fe at 2.01 Å, 2 Cd at 2.35–2.48 Å
Volume 228.1 Å³ per formula unit, formation energy -826 kcal/mol
Same arrangement of atoms: Mg2Lu3Si3O12, Sr3Tm2Ge3O12, Y3Cr2Ga3O12, Ca3Co2Ge3O12

### Mg6FeCd
Space group Amm2 (No. 38), 16 atoms in the conventional cell
Cell: a = 4.882 Å, b = 6.193 Å, c = 10.667 Å
Mg ×4 at 0.5000 0.2517 0.0837; neighbours 8 Mg at 3.03–3.12 Å, 2 Fe at 3.05–3.11 Å, 2 Cd at 3.08 Å
Mg ×4 at 0.0000 0.2407 0.9131; neighbours 8 Mg at 2.96–3.21 Å, 2 Fe at 2.99 Å, 2 Cd at 3.04 Å
Mg ×2 at 0.0000 0.5000 0.1734; neighbours 10 Mg at 2.96–3.21 Å, 2 Fe at 2.96 Å
Mg ×2 at 0.0000 0.5000 0.6682; neighbours 2 Cd at 3.01 Å, 10 Mg at 3.03–3.10 Å
Cd ×2 at 0.5000 0.5000 0.8339; neighbours 10 Mg at 3.01–3.09 Å, 2 Fe at 3.10 Å
Fe ×2 at 0.5000 0.5000 0.3311; neighbours 10 Mg at 2.96–3.11 Å, 2 Cd at 3.10 Å
Volume 161.2 Å³ per formula unit, formation energy 21 kcal/mol

### Mg14CdFeO16
Space group Pmmm (No. 47), 32 atoms in the conventional cell
Cell: a = 4.250 Å, b = 8.451 Å, c = 8.488 Å
Mg ×1 at 0.0000 0.5000 0.5000; neighbours 6 O at 2.05–2.12 Å
Mg ×1 at 0.0000 0.0000 0.5000; neighbours 6 O at 2.00–2.12 Å
Mg ×2 at 0.5000 0.2547 0.0000; neighbours 6 O at 2.07–2.15 Å
Mg ×2 at 0.5000 0.2510 0.5000; neighbours 6 O at 2.10–2.13 Å
Mg ×2 at 0.5000 0.5000 0.7498; neighbours 6 O at 2.12 Å
Mg ×2 at 0.5000 0.0000 0.7447; neighbours 6 O at 2.08–2.17 Å
Mg ×4 at 0.0000 0.2526 0.7459; neighbours 6 O at 2.09–2.16 Å
Cd ×1 at 0.0000 0.0000 0.0000; neighbours 6 O at 2.12–2.24 Å
Fe ×1 at 0.0000 0.5000 0.0000; neighbours 6 O at 2.00–2.19 Å
O ×2 at 0.0000 0.5000 0.7415; neighbours 5 Mg at 2.05–2.13 Å, 1 Fe at 2.19 Å
O ×2 at 0.0000 0.0000 0.7359; neighbours 5 Mg at 2.00–2.14 Å, 1 Cd at 2.24 Å
O ×4 at 0.5000 0.2495 0.7511; neighbours 6 Mg at 2.11–2.13 Å
O ×1 at 0.5000 0.5000 0.0000; neighbours 4 Mg at 2.07–2.12 Å, 2 Fe at 2.12 Å
O ×1 at 0.5000 0.0000 0.0000; neighbours 2 Cd at 2.12 Å, 4 Mg at 2.15 Å
O ×1 at 0.5000 0.5000 0.5000; neighbours 6 Mg at 2.10–2.12 Å
O ×1 at 0.5000 0.0000 0.5000; neighbours 6 Mg at 2.08–2.12 Å
O ×2 at 0.0000 0.2632 0.0000; neighbours 1 Fe at 2.00 Å, 4 Mg at 2.13–2.16 Å, 1 Cd at 2.22 Å
O ×2 at 0.0000 0.2511 0.5000; neighbours 6 Mg at 2.09–2.12 Å
Volume 304.9 Å³ per formula unit, formation energy -2120 kcal/mol

### Mg14CdFeO16
Space group P4/mmm (No. 123), 32 atoms in the conventional cell
Cell: a = 8.470 Å, c = 4.243 Å
Mg ×2 at 0.5000 0.0000 0.0000; neighbours 6 O at 2.00–2.12 Å
Mg ×4 at 0.5000 0.7504 0.5000; neighbours 6 O at 2.11 Å
Mg ×4 at 0.0000 0.7449 0.5000; neighbours 6 O at 2.07–2.16 Å
Mg ×4 at 0.7480 0.7480 0.0000; neighbours 6 O at 2.10–2.14 Å
Cd ×1 at 0.0000 0.0000 0.0000; neighbours 6 O at 2.12–2.24 Å
Fe ×1 at 0.5000 0.5000 0.0000; neighbours 6 O at 2.12 Å
O ×4 at 0.7517 0.5000 0.0000; neighbours 5 Mg at 2.10–2.12 Å, 1 Fe at 2.13 Å
O ×4 at 0.7359 0.0000 0.0000; neighbours 5 Mg at 2.00–2.14 Å, 1 Cd at 2.24 Å
O ×4 at 0.7501 0.7501 0.5000; neighbours 6 Mg at 2.12 Å
O ×1 at 0.5000 0.5000 0.5000; neighbours 4 Mg at 2.12 Å, 2 Fe at 2.12 Å
O ×2 at 0.5000 0.0000 0.5000; neighbours 6 Mg at 2.07–2.12 Å
O ×1 at 0.0000 0.0000 0.5000; neighbours 2 Cd at 2.12 Å, 4 Mg at 2.16 Å
Volume 304.4 Å³ per formula unit, formation energy -2120 kcal/mol
Same arrangement of atoms: Mg14NiSnO16, RbMg14YO16, Mg14ZnCoO16, SrMg14NiO16

### Na2CdMnFeP3O12
Space group P1 (No. 1), 40 atoms in the conventional cell
Cell: a = 6.508 Å, b = 8.676 Å, c = 8.763 Å, α = 92.26 °, β = 106.80 °, γ = 106.18 °
Na ×1 at 0.7506 0.0262 0.9725; neighbours 6 O at 2.36–2.67 Å
Na ×1 at 0.2501 0.9825 0.0211; neighbours 8 O at 2.53–2.81 Å
Na ×1 at 0.7402 0.7334 0.2627; neighbours 8 O at 2.36–3.01 Å
Na ×1 at 0.5032 0.5075 0.4935; neighbours 7 O at 2.29–3.03 Å
Mn ×1 at 0.3560 0.9298 0.6205; neighbours 6 O at 2.06–2.22 Å
Mn ×1 at 0.1469 0.3766 0.0715; neighbours 6 O at 2.03–2.28 Å
Cd ×1 at 0.2547 0.2694 0.7314; neighbours 6 O at 2.27–2.34 Å
Cd ×1 at 0.9930 0.5080 0.4924; neighbours 6 O at 2.22–2.53 Å
Fe ×1 at 0.6411 0.0619 0.3856; neighbours 6 O at 1.96–2.12 Å
Fe ×1 at 0.8584 0.6166 0.9363; neighbours 6 O at 1.97–2.15 Å
P ×1 at 0.3633 0.6541 0.8655; neighbours 4 O at 1.52–1.55 Å
P ×1 at 0.1282 0.1348 0.3483; neighbours 4 O at 1.53–1.55 Å
P ×1 at 0.6358 0.3371 0.1344; neighbours 4 O at 1.53–1.55 Å
P ×1 at 0.8742 0.8647 0.6615; neighbours 4 O at 1.52–1.56 Å
P ×1 at 0.7532 0.2852 0.7181; neighbours 4 O at 1.53–1.56 Å
P ×1 at 0.2473 0.7229 0.2729; neighbours 4 O at 1.52–1.54 Å
O ×1 at 0.3987 0.8311 0.8394; neighbours 1 P at 1.52 Å, 1 Mn at 2.11 Å, 2 Na at 2.37–2.58 Å
O ×1 at 0.0979 0.1581 0.1719; neighbours 1 P at 1.53 Å, 1 Mn at 2.10 Å, 2 Na at 2.36–2.55 Å
O ×1 at 0.6346 0.1672 0.1838; neighbours 1 P at 1.55 Å, 1 Fe at 2.02 Å, 2 Na at 2.53–2.58 Å
O ×1 at 0.8702 0.8191 0.8309; neighbours 1 P at 1.56 Å, 1 Fe at 2.01 Å, 2 Na at 2.53–2.56 Å
O ×1 at 0.5838 0.6377 0.9787; neighbours 1 P at 1.54 Å, 1 Fe at 1.98 Å, 1 Na at 2.41 Å
O ×1 at 0.9104 0.0138 0.3598; neighbours 1 P at 1.54 Å, 1 Fe at 1.98 Å, 1 Na at 2.38 Å
O ×1 at 0.4043 0.3128 0.0100; neighbours 1 P at 1.54 Å, 1 Mn at 2.10 Å, 1 Cd at 2.32 Å, 1 Na at 2.78 Å
O ×1 at 0.1016 0.9946 0.6886; neighbours 1 P at 1.54 Å, 1 Mn at 2.12 Å, 1 Cd at 2.28 Å, 1 Na at 2.81 Å
O ×1 at 0.5454 0.1691 0.7445; neighbours 1 P at 1.53 Å, 1 Mn at 2.15 Å, 1 Cd at 2.27 Å, 1 Na at 2.62 Å
O ×1 at 0.9634 0.2564 0.8305; neighbours 1 P at 1.53 Å, 1 Mn at 2.16 Å, 1 Cd at 2.28 Å, 1 Na at 2.67 Å
O ×1 at 0.4523 0.8543 0.2557; neighbours 1 P at 1.54 Å, 1 Fe at 1.96 Å, 2 Na at 2.38–2.57 Å
O ×1 at 0.0355 0.7416 0.1485; neighbours 1 P at 1.54 Å, 1 Fe at 1.97 Å, 2 Na at 2.40–2.65 Å
O ×1 at 0.2978 0.5405 0.7062; neighbours 1 P at 1.55 Å, 2 Cd at 2.24–2.32 Å, 1 Na at 2.64 Å
O ×1 at 0.1780 0.2939 0.4573; neighbours 1 P at 1.55 Å, 1 Na at 2.32 Å, 2 Cd at 2.34–2.53 Å
O ×1 at 0.6823 0.4552 0.2833; neighbours 1 P at 1.53 Å, 1 Cd at 2.22 Å, 2 Na at 2.36–2.54 Å
O ×1 at 0.8412 0.7158 0.5492; neighbours 1 P at 1.52 Å, 2 Na at 2.33–2.43 Å, 1 Cd at 2.38 Å
O ×1 at 0.7649 0.2640 0.5439; neighbours 1 P at 1.56 Å, 1 Fe at 2.01 Å, 1 Cd at 2.37 Å, 1 Na at 3.03 Å
O ×1 at 0.7388 0.4586 0.7403; neighbours 1 P at 1.54 Å, 1 Fe at 1.97 Å, 1 Na at 2.39 Å
O ×1 at 0.2139 0.7376 0.4389; neighbours 1 P at 1.54 Å, 1 Mn at 2.06 Å, 1 Cd at 2.26 Å, 1 Na at 3.01 Å
O ×1 at 0.2876 0.5601 0.2565; neighbours 1 P at 1.52 Å, 1 Mn at 2.03 Å, 2 Na at 2.29–2.89 Å
O ×1 at 0.1717 0.5983 0.9393; neighbours 1 P at 1.54 Å, 1 Fe at 2.08 Å, 1 Mn at 2.28 Å
O ×1 at 0.3282 0.0664 0.4099; neighbours 1 P at 1.55 Å, 1 Fe at 2.12 Å, 1 Mn at 2.22 Å
O ×1 at 0.8191 0.4020 0.0536; neighbours 1 P at 1.54 Å, 1 Fe at 2.15 Å, 1 Mn at 2.17 Å
O ×1 at 0.6827 0.9408 0.5909; neighbours 1 P at 1.55 Å, 1 Fe at 2.11 Å, 1 Mn at 2.19 Å
Volume 225.5 Å³ per formula unit, formation energy -1102 kcal/mol

### CdFe2N2
Space group R-3m (No. 166), 15 atoms in the conventional cell
Cell: a = 3.311 Å, c = 20.948 Å
Cd ×3 at 0.3333 0.6667 0.1667; neighbours 2 N at 2.35 Å
Fe ×6 at 0.6667 0.3333 0.0440; neighbours 4 N at 1.92–2.06 Å, 3 Fe at 2.65 Å
N ×6 at 0.3333 0.6667 0.2791; neighbours 4 Fe at 1.92–2.06 Å, 1 Cd at 2.35 Å
Volume 66.3 Å³ per formula unit, formation energy 27 kcal/mol
Same arrangement of atoms: InFe2N2